# Polymorphs of SrMg14V (computed, ±7 meV/atom)

a) P-6m2, 380.5 Å³ per formula unit, energy above the lowest 0 meV/atom
   Sr: 12 Mg at 3.26–3.35 Å
   Mg: 10 to 12 Mg at 3.06–3.41 Å, 0 to 2 V at 3.04–3.26 Å, 0 to 2 Sr at 3.26–3.35 Å
   V: 12 Mg at 3.04–3.26 Å

b) Amm2, 380.2 Å³ per formula unit, energy above the lowest 2 meV/atom
   Sr: 2 V at 3.21 Å, 10 Mg at 3.26–3.32 Å
   Mg: 8 to 12 Mg at 3.08–3.37 Å, 0 to 2 V at 3.05–3.46 Å, 0 to 2 Sr at 3.26–3.32 Å
   V: 10 Mg at 3.05–3.46 Å, 2 Sr at 3.21 Å